# Crystal structures (computed, from a machine-learned potential, ±0.7 kcal/mol per atom)

### NaNdHf2O6
Space group Cm (No. 8), 20 atoms in the conventional cell
Cell: a = 8.034 Å, b = 7.973 Å, c = 5.669 Å, β = 134.42 °
Na ×2 at 0.9918 0.0000 0.9802; neighbours 7 O at 2.39–3.02 Å
Nd ×2 at 0.4840 0.0000 0.0073; neighbours 11 O at 2.31–3.31 Å
Hf ×4 at 0.4983 0.2522 0.5009; neighbours 6 O at 2.05–2.11 Å
O ×2 at 0.0349 0.0000 0.4415; neighbours 2 Hf at 2.06 Å, 1 Na at 2.39 Å, 2 Nd at 2.67–3.22 Å
O ×2 at 0.5016 0.0000 0.6185; neighbours 2 Hf at 2.11 Å, 1 Nd at 2.31 Å, 2 Na at 2.90–3.02 Å
O ×4 at 0.2581 0.8026 0.0016; neighbours 2 Hf at 2.07 Å, 2 Nd at 2.39–3.28 Å, 1 Na at 2.59 Å
O ×4 at 0.7371 0.1868 0.4736; neighbours 2 Hf at 2.05–2.10 Å, 2 Nd at 2.41–3.31 Å, 1 Na at 2.54 Å
Volume 129.7 Å³ per formula unit, formation energy -819 kcal/mol

### Na2Hf2O5
Space group P4/mmm (No. 123), 9 atoms in the conventional cell
Cell: a = 3.964 Å, c = 7.996 Å
Na ×1 at 0.5000 0.5000 0.0000; neighbours 8 O at 2.55 Å
Na ×1 at 0.5000 0.5000 0.5000; neighbours 4 O at 2.80 Å
Hf ×2 at 0.0000 0.0000 0.7479; neighbours 5 O at 1.98–2.03 Å
O ×4 at 0.5000 0.0000 0.7999; neighbours 2 Hf at 2.03 Å, 2 Na at 2.55 Å
O ×1 at 0.0000 0.0000 0.5000; neighbours 2 Hf at 1.98 Å, 4 Na at 2.80 Å
Volume 125.6 Å³ per formula unit, formation energy -625 kcal/mol

### NaScHfP2SO12
Space group Cc (No. 9), 72 atoms in the conventional cell
Cell: a = 15.187 Å, b = 8.737 Å, c = 9.065 Å, β = 124.37 °
Na ×4 at 0.7563 0.7745 0.4922; neighbours 6 O at 2.35–2.71 Å
Hf ×4 at 0.8935 0.7498 0.9361; neighbours 6 O at 2.01–2.12 Å
Sc ×4 at 0.6020 0.7597 0.0641; neighbours 6 O at 1.98–2.19 Å
P ×4 at 0.4999 0.9549 0.2527; neighbours 4 O at 1.51–1.54 Å
P ×4 at 0.8542 0.8952 0.2511; neighbours 4 O at 1.51–1.54 Å
S ×4 at 0.6462 0.3978 0.2528; neighbours 4 O at 1.45–1.48 Å
O ×4 at 0.4379 0.0588 0.0864; neighbours 1 P at 1.54 Å, 1 Hf at 2.01 Å
O ×4 at 0.5472 0.3415 0.0896; neighbours 1 S at 1.48 Å, 1 Hf at 2.09 Å
O ×4 at 0.3504 0.3605 0.0805; neighbours 1 P at 1.54 Å, 1 Hf at 2.01 Å
O ×4 at 0.0628 0.4487 0.9199; neighbours 1 P at 1.51 Å, 1 Sc at 1.98 Å
O ×4 at 0.9587 0.1579 0.9149; neighbours 1 P at 1.51 Å, 1 Sc at 2.01 Å
O ×4 at 0.1510 0.1432 0.9117; neighbours 1 S at 1.45 Å, 1 Sc at 2.16 Å
O ×4 at 0.9170 0.6432 0.7568; neighbours 1 P at 1.54 Å, 1 Hf at 2.07 Å, 1 Na at 2.53 Å
O ×4 at 0.8453 0.9291 0.7578; neighbours 1 P at 1.54 Å, 1 Hf at 2.07 Å, 1 Na at 2.40 Å
O ×4 at 0.7340 0.6771 0.7535; neighbours 1 S at 1.48 Å, 1 Hf at 2.12 Å, 1 Na at 2.71 Å
O ×4 at 0.5767 0.8509 0.2435; neighbours 1 P at 1.52 Å, 1 Sc at 2.03 Å, 1 Na at 2.45 Å
O ×4 at 0.6554 0.5625 0.2448; neighbours 1 S at 1.45 Å, 1 Sc at 2.19 Å, 1 Na at 2.63 Å
O ×4 at 0.7613 0.8194 0.2417; neighbours 1 P at 1.52 Å, 1 Sc at 2.08 Å, 1 Na at 2.35 Å
Volume 248.2 Å³ per formula unit, formation energy -1176 kcal/mol

### NaYHfP2SO12
Space group Cc (No. 9), 72 atoms in the conventional cell
Cell: a = 15.448 Å, b = 8.937 Å, c = 9.170 Å, β = 123.72 °
Na ×4 at 0.7345 0.7820 0.4967; neighbours 6 O at 2.32–2.98 Å
Y ×4 at 0.8953 0.7572 0.9296; neighbours 6 O at 2.11–2.29 Å
Hf ×4 at 0.6053 0.7488 0.0594; neighbours 6 O at 2.03–2.15 Å
P ×4 at 0.0094 0.9555 0.7506; neighbours 4 O at 1.50–1.56 Å
P ×4 at 0.6413 0.9053 0.7439; neighbours 4 O at 1.50–1.56 Å
S ×4 at 0.8518 0.3824 0.7554; neighbours 4 O at 1.44–1.48 Å
O ×4 at 0.5677 0.5584 0.9153; neighbours 1 P at 1.56 Å, 1 Hf at 2.03 Å
O ×4 at 0.4501 0.8280 0.9133; neighbours 1 S at 1.48 Å, 1 Hf at 2.12 Å
O ×4 at 0.6432 0.8632 0.9106; neighbours 1 P at 1.56 Å, 1 Hf at 2.03 Å
O ×4 at 0.9504 0.9499 0.0882; neighbours 1 P at 1.50 Å, 1 Y at 2.11 Å
O ×4 at 0.0409 0.6428 0.0811; neighbours 1 P at 1.50 Å, 1 Y at 2.14 Å
O ×4 at 0.8482 0.6515 0.0982; neighbours 1 S at 1.44 Å, 1 Y at 2.25 Å
O ×4 at 0.5918 0.6391 0.2466; neighbours 1 P at 1.55 Å, 1 Hf at 2.09 Å, 1 Na at 2.48 Å
O ×4 at 0.6490 0.9224 0.2403; neighbours 1 P at 1.55 Å, 1 Hf at 2.09 Å, 1 Na at 2.32 Å
O ×4 at 0.7662 0.6974 0.2507; neighbours 1 S at 1.48 Å, 1 Hf at 2.15 Å, 1 Na at 2.67 Å
O ×4 at 0.9329 0.8515 0.7541; neighbours 1 P at 1.52 Å, 1 Y at 2.16 Å, 1 Na at 2.71 Å
O ×4 at 0.8393 0.5421 0.7657; neighbours 1 S at 1.45 Å, 1 Y at 2.29 Å, 1 Na at 2.98 Å
O ×4 at 0.7327 0.8343 0.7502; neighbours 1 P at 1.52 Å, 1 Y at 2.21 Å, 1 Na at 2.39 Å
Volume 263.3 Å³ per formula unit, formation energy -1176 kcal/mol

### Na3Y2Hf2P5SO24
Space group P1 (No. 1), 111 atoms in the conventional cell
Cell: a = 8.938 Å, b = 8.946 Å, c = 22.757 Å, α = 89.84 °, β = 89.83 °, γ = 60.28 °
Na: neighbours 5 to 7 O at 2.32–3.01 Å
Y: neighbours 6 O at 2.14–2.29 Å
Hf: neighbours 6 O at 1.98–2.19 Å
P: neighbours 4 O at 1.50–1.56 Å
S: neighbours 4 O at 1.45–1.48 Å
O: neighbours 0 to 1 S at 1.45–1.48 Å, 0 to 1 Hf at 1.98–2.19 Å, 0 to 1 P at 1.50–1.56 Å, 0 to 2 Na at 2.32–3.01 Å, 0 to 1 Y at 2.14–2.29 Å
Volume 526.7 Å³ per formula unit, formation energy -2521 kcal/mol

### Na5Zn3HfP3S3O24
Space group P1 (No. 1), 117 atoms in the conventional cell
Cell: a = 8.802 Å, b = 8.837 Å, c = 21.692 Å, α = 89.40 °, β = 89.63 °, γ = 60.18 °
Na: neighbours 5 to 9 O at 2.22–3.05 Å
Hf: neighbours 6 O at 1.95–2.17 Å
Zn: neighbours 5 to 6 O at 1.91–2.31 Å
P: neighbours 4 O at 1.50–1.59 Å
S: neighbours 4 O at 1.44–1.51 Å
O: neighbours 0 to 1 S at 1.44–1.51 Å, 0 to 1 Zn at 1.91–2.31 Å, 0 to 3 Na at 2.22–3.05 Å, 0 to 1 P at 1.50–1.59 Å, 0 to 1 Hf at 1.95–2.17 Å
Volume 487.9 Å³ per formula unit, formation energy -2047 kcal/mol